Crystal structures (computed, ±0.7 kcal/mol per atom)

Li4MnOF5
Space group C2/m (No. 12), 22 atoms in the conventional cell
Cell: a = 9.698 Å, b = 3.711 Å, c = 6.191 Å, β = 111.71 °
Li ×4 at 0.8449 0.5000 0.1993; neighbours 5 F at 1.91–2.19 Å, 1 O at 2.27 Å
Li ×4 at 0.8534 0.5000 0.6213; neighbours 4 F at 1.84–1.95 Å, 1 O at 2.25 Å
Mn ×2 at 0.0000 0.0000 0.0000; neighbours 2 O at 1.86 Å, 4 F at 1.90–2.16 Å
O ×2 at 0.0000 0.5000 0.0000; neighbours 2 Mn at 1.86 Å, 4 Li at 2.25–2.27 Å
F ×2 at 0.0000 0.5000 0.5000; neighbours 4 Li at 1.84–1.91 Å
F ×4 at 0.8124 0.0000 0.6733; neighbours 4 Li at 1.93–1.96 Å, 1 Mn at 2.16 Å
F ×4 at 0.8492 0.0000 0.1274; neighbours 1 Mn at 1.90 Å, 3 Li at 1.91–2.19 Å
Volume 103.5 Å³ per formula unit, formation energy -736 kcal/mol

LiMn3OF5
Space group Cc (No. 9), 80 atoms in the conventional cell
Cell: a = 13.960 Å, b = 9.870 Å, c = 9.944 Å, β = 134.27 °
Li ×4 at 0.2635 0.2322 0.5372; neighbours 1 O at 1.95 Å, 4 F at 2.02–2.36 Å
Li ×4 at 0.2679 0.7494 0.5399; neighbours 1 O at 1.94 Å, 4 F at 1.98–2.27 Å
Mn ×4 at 0.2516 0.9961 0.2806; neighbours 1 O at 1.97 Å, 5 F at 2.13–2.27 Å
Mn ×4 at 0.4968 0.4536 0.2492; neighbours 1 O at 2.02 Å, 5 F at 2.12–2.20 Å
Mn ×4 at 0.4904 0.0354 0.7496; neighbours 1 O at 1.99 Å, 5 F at 2.10–2.26 Å
Mn ×4 at 0.5223 0.2537 0.5188; neighbours 1 O at 1.98 Å, 5 F at 2.14–2.23 Å
Mn ×4 at 0.2575 0.4904 0.2147; neighbours 1 O at 2.00 Å, 5 F at 2.10–2.27 Å
Mn ×4 at 0.9610 0.2590 0.4560; neighbours 1 O at 2.01 Å, 5 F at 2.10–2.20 Å
O ×4 at 0.3858 0.6507 0.7756; neighbours 1 Li at 1.94 Å, 3 Mn at 1.98–2.02 Å
O ×4 at 0.8546 0.3944 0.2459; neighbours 1 Li at 1.95 Å, 3 Mn at 1.97–2.01 Å
F ×4 at 0.6629 0.6160 0.0393; neighbours 1 Li at 1.98 Å, 3 Mn at 2.13–2.23 Å
F ×4 at 0.3837 0.8760 0.5519; neighbours 1 Li at 1.98 Å, 3 Mn at 2.11–2.27 Å
F ×4 at 0.3709 0.1539 0.4855; neighbours 1 Li at 2.05 Å, 3 Mn at 2.14–2.22 Å
F ×4 at 0.1340 0.6558 0.0197; neighbours 1 Li at 2.02 Å, 3 Mn at 2.17–2.26 Å
F ×4 at 0.6053 0.3882 0.7535; neighbours 3 Mn at 2.15–2.19 Å, 1 Li at 2.36 Å
F ×4 at 0.6080 0.8803 0.9482; neighbours 3 Mn at 2.10–2.20 Å, 1 Li at 2.15 Å
F ×4 at 0.6311 0.0991 0.7384; neighbours 3 Mn at 2.13–2.19 Å
F ×4 at 0.3452 0.6073 0.4536; neighbours 3 Mn at 2.10–2.19 Å, 1 Li at 2.27 Å
F ×4 at 0.3973 0.3746 0.7319; neighbours 1 Li at 2.04 Å, 3 Mn at 2.12–2.27 Å
F ×4 at 0.1098 0.1554 0.7104; neighbours 3 Mn at 2.10–2.17 Å
Volume 122.6 Å³ per formula unit, formation energy -637 kcal/mol

LiMn5O7F
Space group Cm (No. 8), 28 atoms in the conventional cell
Cell: a = 10.379 Å, b = 5.992 Å, c = 5.800 Å, β = 123.08 °
Li ×2 at 0.7635 0.0000 0.2421; neighbours 1 F at 1.85 Å, 3 O at 1.98–2.07 Å
Mn ×2 at 0.8756 0.5000 0.6221; neighbours 6 O at 1.94–2.23 Å
Mn ×2 at 0.9846 0.0000 0.0031; neighbours 4 O at 1.95–2.06 Å
Mn ×4 at 0.6229 0.2545 0.6338; neighbours 5 O at 1.89–2.06 Å, 1 F at 2.24 Å
Mn ×2 at 0.8668 0.5000 0.1213; neighbours 5 O at 1.93–2.05 Å, 1 F at 2.28 Å
O ×2 at 0.6305 0.0000 0.8345; neighbours 3 Mn at 1.89–2.23 Å, 1 Li at 1.98 Å
O ×4 at 0.8979 0.7153 0.3952; neighbours 3 Mn at 1.93–1.97 Å, 1 Li at 2.07 Å
O ×4 at 0.8533 0.2847 0.8525; neighbours 4 Mn at 1.96–2.06 Å
O ×2 at 0.6306 0.5000 0.8895; neighbours 4 Mn at 1.95–2.06 Å
O ×2 at 0.6220 0.5000 0.4190; neighbours 4 Mn at 1.92–2.22 Å
F ×2 at 0.6281 0.0000 0.3554; neighbours 1 Li at 1.85 Å, 3 Mn at 2.24–2.28 Å
Volume 151.1 Å³ per formula unit, formation energy -706 kcal/mol

Li5MnO3F
Space group Cm (No. 8), 40 atoms in the conventional cell
Cell: a = 9.412 Å, b = 9.458 Å, c = 4.637 Å, β = 106.49 °
Li ×2 at 0.4837 0.0000 0.5095; neighbours 2 O at 1.92 Å, 2 F at 2.13 Å
Li ×2 at 0.7699 0.0000 0.2587; neighbours 2 O at 1.91 Å, 2 F at 2.10 Å
Li ×4 at 0.7539 0.2165 0.7557; neighbours 3 O at 1.91–2.03 Å, 1 F at 1.95 Å
Li ×4 at 0.4961 0.2179 0.9937; neighbours 3 O at 1.89–1.91 Å, 1 F at 1.97 Å
Li ×4 at 0.4949 0.2885 0.5072; neighbours 3 O at 1.87–1.94 Å, 1 F at 2.05 Å
Li ×4 at 0.2561 0.2187 0.2462; neighbours 3 O at 1.88–1.95 Å, 1 F at 1.99 Å
Mn ×2 at 0.0036 0.0000 0.0224; neighbours 4 O at 1.92–1.96 Å
Mn ×2 at 0.2359 0.0000 0.6885; neighbours 4 O at 2.04–2.13 Å
O ×4 at 0.6203 0.3552 0.8908; neighbours 4 Li at 1.90–2.03 Å, 2 Mn at 1.96–2.13 Å
O ×4 at 0.3753 0.8468 0.6182; neighbours 5 Li at 1.87–1.92 Å, 1 Mn at 2.04 Å
O ×4 at 0.3804 0.3578 0.1228; neighbours 5 Li at 1.91–1.95 Å, 1 Mn at 1.92 Å
F ×4 at 0.6266 0.1442 0.3759; neighbours 6 Li at 1.95–2.13 Å
Volume 98.9 Å³ per formula unit, formation energy -511 kcal/mol

LiMn2OF5
Space group Cc (No. 9), 72 atoms in the conventional cell
Cell: a = 6.407 Å, b = 6.405 Å, c = 18.584 Å, β = 92.49 °
Li ×4 at 0.5021 0.4881 0.9971; neighbours 5 F at 1.95–2.15 Å, 1 O at 2.07 Å
Li ×4 at 0.5072 0.0308 0.2474; neighbours 5 F at 1.95–2.12 Å, 1 O at 2.09 Å
Mn ×4 at 0.5051 0.5361 0.1657; neighbours 1 O at 1.81 Å, 5 F at 1.91–2.14 Å
Mn ×4 at 0.5128 0.5237 0.3363; neighbours 1 O at 1.80 Å, 5 F at 1.89–2.16 Å
Mn ×4 at 0.4992 0.9936 0.0863; neighbours 1 O at 1.80 Å, 5 F at 1.89–2.16 Å
Mn ×4 at 0.4808 0.0199 0.4157; neighbours 1 O at 1.81 Å, 5 F at 1.91–2.14 Å
O ×4 at 0.1984 0.0249 0.4120; neighbours 2 Mn at 1.80 Å, 1 Li at 2.07 Å
O ×4 at 0.5068 0.1820 0.6623; neighbours 2 Mn at 1.80 Å, 1 Li at 2.09 Å
F ×4 at 0.2037 0.0057 0.0816; neighbours 2 Mn at 1.89–2.07 Å, 1 Li at 1.99 Å
F ×4 at 0.2021 0.0347 0.2471; neighbours 2 Mn at 1.93–2.10 Å, 1 Li at 1.95 Å
F ×4 at 0.4944 0.1839 0.0071; neighbours 2 Mn at 1.91–2.14 Å, 1 Li at 1.96 Å
F ×4 at 0.4946 0.2070 0.4971; neighbours 2 Mn at 1.93–2.10 Å, 1 Li at 1.95 Å
F ×4 at 0.5060 0.2377 0.1666; neighbours 2 Mn at 1.91–2.16 Å, 1 Li at 2.00 Å
F ×4 at 0.4914 0.1755 0.8359; neighbours 2 Mn at 1.93 Å, 1 Li at 2.12 Å
F ×4 at 0.5032 0.2287 0.3317; neighbours 2 Mn at 1.89–2.07 Å, 1 Li at 2.02 Å
F ×4 at 0.8126 0.0271 0.2571; neighbours 2 Mn at 1.91–2.14 Å, 1 Li at 1.96 Å
F ×4 at 0.7792 0.0181 0.4169; neighbours 2 Mn at 1.91–2.16 Å, 1 Li at 2.02 Å
F ×4 at 0.7999 0.9874 0.5861; neighbours 2 Mn at 1.93 Å, 1 Li at 2.15 Å
Volume 95.2 Å³ per formula unit, formation energy -560 kcal/mol

Li2Mn4OF8
Space group P-1 (No. 2), 30 atoms in the conventional cell
Cell: a = 6.525 Å, b = 7.849 Å, c = 7.894 Å, α = 102.69 °, β = 103.62 °, γ = 109.58 °
Li ×2 at 0.8432 0.6536 0.7976; neighbours 5 F at 1.91–2.17 Å
Li ×2 at 0.4007 0.0709 0.2262; neighbours 5 F at 1.89–2.12 Å
Mn ×2 at 0.9193 0.2688 0.5078; neighbours 1 O at 2.10 Å, 6 F at 2.13–2.26 Å
Mn ×2 at 0.6955 0.4464 0.1242; neighbours 1 O at 1.99 Å, 3 F at 2.02–2.04 Å
Mn ×2 at 0.8983 0.9203 0.1597; neighbours 1 O at 2.05 Å, 5 F at 2.08–2.28 Å
Mn ×2 at 0.5734 0.7952 0.3915; neighbours 6 F at 2.04–2.36 Å, 1 O at 2.09 Å
O ×2 at 0.8024 0.7161 0.2823; neighbours 4 Mn at 1.99–2.10 Å
F ×2 at 0.8986 0.1272 0.9973; neighbours 2 Li at 1.99–2.12 Å, 2 Mn at 2.08–2.28 Å
F ×2 at 0.9596 0.4295 0.3096; neighbours 1 Li at 1.91 Å, 3 Mn at 2.04–2.24 Å
F ×2 at 0.7078 0.0767 0.6226; neighbours 1 Li at 1.93 Å, 3 Mn at 2.19–2.36 Å
F ×2 at 0.6114 0.3161 0.4539; neighbours 2 Mn at 2.04–2.13 Å, 1 Li at 2.09 Å
F ×2 at 0.8596 0.8145 0.6473; neighbours 1 Li at 1.91 Å, 3 Mn at 2.10–2.34 Å
F ×2 at 0.3860 0.2447 0.0931; neighbours 2 Li at 1.91–2.17 Å, 2 Mn at 2.02–2.15 Å
F ×2 at 0.6975 0.4301 0.8634; neighbours 1 Li at 1.94 Å, 2 Mn at 2.04–2.23 Å
F ×2 at 0.3336 0.9830 0.7379; neighbours 1 Li at 1.89 Å, 3 Mn at 2.14–2.24 Å
Volume 175.0 Å³ per formula unit, formation energy -982 kcal/mol

Li2MnOF3
Space group Pmc2_1 (No. 26), 14 atoms in the conventional cell
Cell: a = 2.830 Å, b = 5.457 Å, c = 8.735 Å
Li ×2 at 0.5000 0.1974 0.8696; neighbours 5 F at 1.92–2.32 Å, 1 O at 2.09 Å
Li ×2 at 0.5000 0.8386 0.6925; neighbours 5 F at 1.92–2.21 Å, 1 O at 2.08 Å
Mn ×2 at 0.0000 0.3225 0.5157; neighbours 2 O at 1.84 Å, 4 F at 1.99–2.14 Å
O ×2 at 0.5000 0.2064 0.6301; neighbours 2 Mn at 1.84 Å, 2 Li at 2.08 Å
F ×2 at 0.0000 0.7009 0.5707; neighbours 4 Li at 1.92–2.32 Å, 1 Mn at 2.12 Å
F ×2 at 0.0000 0.9615 0.8474; neighbours 4 Li at 1.92–2.07 Å, 1 Mn at 2.14 Å
F ×2 at 0.5000 0.5565 0.8740; neighbours 2 Li at 1.96–2.21 Å, 2 Mn at 1.99 Å
Volume 67.4 Å³ per formula unit, formation energy -445 kcal/mol

LiMn5O5F
Space group P3m1 (No. 156), 12 atoms in the conventional cell
Cell: a = 3.422 Å, c = 15.471 Å
Li ×1 at 0.0000 0.0000 0.8394; neighbours 1 O at 1.85 Å, 3 F at 2.07 Å
Mn ×1 at 0.6667 0.3333 0.3285; neighbours 4 O at 2.04–2.12 Å
Mn ×1 at 0.6667 0.3333 0.9912; neighbours 4 O at 2.04–2.12 Å
Mn ×1 at 0.6667 0.3333 0.6643; neighbours 3 O at 2.03 Å, 1 F at 2.09 Å
Mn ×1 at 0.0000 0.0000 0.4974; neighbours 4 O at 2.04–2.12 Å
Mn ×1 at 0.0000 0.0000 0.1594; neighbours 4 O at 2.03–2.11 Å
O ×1 at 0.6667 0.3333 0.4653; neighbours 4 Mn at 2.04–2.12 Å
O ×1 at 0.6667 0.3333 0.1280; neighbours 4 Mn at 2.03–2.12 Å
O ×1 at 0.0000 0.0000 0.2961; neighbours 4 Mn at 2.04–2.11 Å
O ×1 at 0.0000 0.0000 0.9591; neighbours 1 Li at 1.85 Å, 3 Mn at 2.04 Å
O ×1 at 0.0000 0.0000 0.6347; neighbours 4 Mn at 2.03–2.12 Å
F ×1 at 0.6667 0.3333 0.7996; neighbours 3 Li at 2.07 Å, 1 Mn at 2.09 Å
Volume 156.9 Å³ per formula unit, formation energy -594 kcal/mol